Relaxed crystal structure (calculated, machine-learned potential, ±0.03 eV/atom)

### YbTiTaO6
Space group P2_1/c (No. 14), 36 atoms in the conventional cell
Cell: a = 5.140 Å, b = 14.510 Å, c = 5.498 Å, β = 90.21 °
Yb ×4 at 0.2461 0.0003 0.7324
Ta ×4 at 0.3223 0.3319 0.6781
Ti ×4 at 0.8168 0.1643 0.8122
O ×4 at 0.4682 0.9088 0.0693
O ×4 at 0.9684 0.5910 0.4389
O ×4 at 0.9193 0.0865 0.5867
O ×4 at 0.4194 0.4159 0.9124
O ×4 at 0.6460 0.2590 0.6311
O ×4 at 0.1486 0.2391 0.8671
Volume 102.5 Å³ per formula unit, formation energy -3.409 eV/atom